# Crystal structures (computed, ±5 kJ/mol per atom)

CsSb
Space group P2_12_12_1 (No. 19), 16 atoms in the conventional cell
Cell: a = 7.286 Å, b = 7.506 Å, c = 13.149 Å
Cs ×4 at 0.5911 0.8960 0.5844
Cs ×4 at 0.8234 0.3320 0.7198
Sb ×4 at 0.5891 0.4380 0.4707
Sb ×4 at 0.6793 0.8275 0.8826
Volume 89.9 Å³ per formula unit, formation energy -109 kJ/mol

---

Lu2AgCd
Space group Fm-3m (No. 225), 16 atoms in the conventional cell
Cell: a = 7.159 Å
Lu ×8 at 0.2500 0.2500 0.7500
Cd ×4 at 0.5000 0.5000 0.5000
Ag ×4 at 0.0000 0.0000 0.0000
Volume 91.7 Å³ per formula unit, formation energy -115 kJ/mol
Same arrangement of atoms: LiLu2Re, ScWTl2, Ti2TcRe, ScPt2Sn

---

Ni3CrP4O16
Space group P1 (No. 1), 24 atoms in the conventional cell
Cell: a = 4.619 Å, b = 5.587 Å, c = 9.572 Å, α = 90.44 °, β = 90.46 °, γ = 90.00 °
Cr ×1 at 0.9364 0.4995 0.7253
Ni ×1 at 0.0606 0.0012 0.2739
Ni ×1 at 0.4388 0.0001 0.7731
Ni ×1 at 0.5630 0.4994 0.2288
P ×1 at 0.1168 0.4900 0.4081
P ×1 at 0.3697 0.5020 0.9139
P ×1 at 0.6110 0.0101 0.0941
P ×1 at 0.9103 0.9975 0.5818
O ×1 at 0.1770 0.4982 0.5645
O ×1 at 0.2771 0.6962 0.3322
O ×1 at 0.2692 0.2698 0.3398
O ×1 at 0.2293 0.9972 0.5997
O ×1 at 0.2838 0.0044 0.1160
O ×1 at 0.2043 0.7072 0.8361
O ×1 at 0.2047 0.2947 0.8357
O ×1 at 0.3214 0.5038 0.0697
O ×1 at 0.6666 0.0014 0.9412
O ×1 at 0.7673 0.2310 0.1647
O ×1 at 0.7745 0.8046 0.1726
O ×1 at 0.6877 0.5016 0.8813
O ×1 at 0.7895 0.4961 0.3890
O ×1 at 0.7629 0.2150 0.6641
O ×1 at 0.7623 0.7824 0.6638
O ×1 at 0.8158 0.9965 0.4305
Volume 247.0 Å³ per formula unit, formation energy -4513 kJ/mol

---

RbSnCl3
Space group Cm (No. 8), 10 atoms in the conventional cell
Cell: a = 8.649 Å, b = 7.324 Å, c = 5.543 Å, β = 114.78 °
Rb ×2 at 0.0181 0.0000 0.9610
Sn ×2 at 0.4831 0.0000 0.4861
Cl ×2 at 0.5854 0.0000 0.9802
Cl ×4 at 0.6915 0.2611 0.5661
Volume 159.4 Å³ per formula unit, formation energy -768 kJ/mol